## Relaxed crystal structures (calculated, ±0.05 eV/atom)

MoNiP8
Space group P-31c (No. 163), 20 atoms in the conventional cell
Cell: a = 6.201 Å, c = 8.729 Å
Ni ×2 at 0.0000 0.0000 0.5000
Mo ×2 at 0.3333 0.6667 0.7500
P ×12 at 0.9548 0.2760 0.6528
P ×4 at 0.3333 0.6667 0.0370
Volume 145.3 Å³ per formula unit, formation energy -0.335 eV/atom
Same arrangement of atoms: WNiP8

---

NiMo2Re2S8
Space group Imm2 (No. 44), 26 atoms in the conventional cell
Cell: a = 6.721 Å, b = 6.899 Å, c = 9.443 Å
Re ×4 at 0.7069 0.0000 0.1043
Ni ×2 at 0.5000 0.0000 0.5091
Mo ×4 at 0.5000 0.2057 0.8960
S ×4 at 0.0000 0.2193 0.1286
S ×4 at 0.2334 0.0000 0.3661
S ×4 at 0.5000 0.7340 0.1383
S ×4 at 0.2287 0.0000 0.8622
Volume 218.9 Å³ per formula unit, formation energy -0.713 eV/atom

---

NiMo3S4
Space group P-1 (No. 2), 16 atoms in the conventional cell
Cell: a = 6.358 Å, b = 6.450 Å, c = 6.476 Å, α = 97.16 °, β = 96.40 °, γ = 93.23 °
Ni ×2 at 0.1595 0.9030 0.9420
Mo ×2 at 0.4569 0.6008 0.7894
Mo ×2 at 0.7808 0.4591 0.5909
Mo ×2 at 0.4050 0.2137 0.5371
S ×2 at 0.6361 0.2804 0.8579
S ×2 at 0.1387 0.3777 0.7228
S ×2 at 0.8022 0.8118 0.8065
S ×2 at 0.2694 0.8726 0.6253
Volume 130.6 Å³ per formula unit, formation energy -0.673 eV/atom

---

Ni5Mo24Se32
Space group P1 (No. 1), 61 atoms in the conventional cell
Cell: a = 6.723 Å, b = 6.727 Å, c = 26.773 Å, α = 91.88 °, β = 91.56 °, γ = 90.90 °
Ni: neighbours 4 Se at 2.32–2.46 Å, 1 Mo at 2.53 Å
Mo: neighbours 5 Se at 2.52–2.73 Å, 4 Mo at 2.63–2.83 Å, 0 to 1 Ni at 2.53 Å
Se: neighbours 0 to 1 Ni at 2.32–2.46 Å, 3 to 4 Mo at 2.52–2.73 Å
Volume 1209.5 Å³ per formula unit, formation energy -0.533 eV/atom

---

Mo12NiSi3
Space group Pmmm (No. 47), 16 atoms in the conventional cell
Cell: a = 4.870 Å, b = 4.870 Å, c = 9.740 Å
Si ×1 at 0.0000 0.5000 0.5000
Si ×2 at 0.5000 0.0000 0.7505
Ni ×1 at 0.0000 0.5000 0.0000
Mo ×2 at 0.5000 0.5000 0.1259
Mo ×2 at 0.5000 0.5000 0.6249
Mo ×4 at 0.0000 0.2491 0.7508
Mo ×2 at 0.2518 0.0000 0.0000
Mo ×2 at 0.2500 0.0000 0.5000
Volume 231.0 Å³ per formula unit, formation energy -0.226 eV/atom

---

TaMoNi6
Space group Pmm2 (No. 25), 8 atoms in the conventional cell
Cell: a = 4.213 Å, b = 5.054 Å, c = 4.471 Å
Ta ×1 at 0.5000 0.5000 0.6542
Ni ×1 at 0.5000 0.0000 0.6673
Ni ×1 at 0.0000 0.5000 0.3222
Ni ×2 at 0.0000 0.2463 0.8427
Ni ×2 at 0.5000 0.2445 0.1610
Mo ×1 at 0.0000 0.0000 0.3488
Volume 95.2 Å³ per formula unit, formation energy -0.227 eV/atom

## Relaxed crystal structure (±0.03 eV per atom)

### Mo6NiTe8
Space group P1 (No. 1), 15 atoms in the conventional cell
Cell: a = 7.021 Å, b = 7.099 Å, c = 7.106 Å, α = 88.84 °, β = 89.86 °, γ = 84.55 °
Ni ×1 at 0.8243 0.4924 0.9320
Te ×1 at 0.7930 0.1869 0.7732
Te ×1 at 0.2020 0.7930 0.2268
Te ×1 at 0.9056 0.3602 0.2545
Te ×1 at 0.1051 0.6277 0.7548
Te ×1 at 0.2662 0.1328 0.6279
Te ×1 at 0.7372 0.8707 0.3693
Te ×1 at 0.5842 0.7636 0.8876
Te ×1 at 0.3907 0.2553 0.1195
Mo ×1 at 0.5928 0.2478 0.4436
Mo ×1 at 0.4123 0.7587 0.5464
Mo ×1 at 0.7591 0.5442 0.5729
Mo ×1 at 0.2461 0.4582 0.4227
Mo ×1 at 0.4593 0.4225 0.7649
Mo ×1 at 0.5504 0.5776 0.2394
Volume 352.5 Å³ per formula unit, formation energy -4.33 eV per formula unit